## Dy2CO5 polymorphs (computed, machine-learned potential, ±7 meV/atom)

1) Ama2, 96.4 Å³ per formula unit, relative energy 2 meV/atom; a = 15.059 Å, b = 6.589 Å, c = 3.887 Å
   Dy (0.093, 0.667, 0.991): 8 O at 2.27–2.63 Å
   C (0.250, 0.536, 0.377): 3 O at 1.27–1.29 Å
   O (0.557, 0.668, 0.993): 4 Dy at 2.27–2.30 Å
   O (0.326, 0.493, 0.513): 1 C at 1.29 Å, 3 Dy at 2.47–2.63 Å
   O (0.250, 0.627, 0.090): 1 C at 1.27 Å, 2 Dy at 2.40 Å
2) Cmcm, 96.4 Å³ per formula unit, relative energy 0 meV/atom; a = 3.769 Å, b = 6.805 Å, c = 15.031 Å
   Dy (0.000, 0.165, 0.907): 8 O at 2.27–2.68 Å
   C (0.000, 0.428, 0.750): 3 O at 1.27–1.29 Å
   O (0.500, 0.016, 0.826): 1 C at 1.29 Å, 3 Dy at 2.46–2.68 Å
   O (0.000, 0.164, 0.442): 4 Dy at 2.27–2.30 Å
   O (0.000, 0.242, 0.750): 1 C at 1.27 Å, 2 Dy at 2.41 Å

* * *

## Dy2Fe17C3 polymorphs (±3 kcal/mol)

a) R-3m, 269.1 Å³ per formula unit, energy above the lowest 0.0 kcal/mol; a = 8.637 Å, c = 12.494 Å
   Dy (0.667, 0.333, 0.991): 3 C at 2.50 Å, 19 Fe at 3.08–3.32 Å, 1 Dy at 3.94 Å
   Fe (0.167, 0.833, 0.833): 10 Fe at 2.44–2.65 Å, 2 Dy at 3.32 Å
   Fe (0.617, 0.950, 0.667): 1 C at 1.87 Å, 10 Fe at 2.44–2.72 Å, 2 Dy at 3.12 Å
   Fe (0.497, 0.503, 0.846): 1 C at 1.92 Å, 9 Fe at 2.47–2.68 Å, 3 Dy at 3.12–3.32 Å
   Fe (0.667, 0.333, 0.238): 13 Fe at 2.39–2.72 Å, 1 Dy at 3.08 Å
   C (0.833, 0.167, 0.667): 4 Fe at 1.87–1.92 Å, 2 Dy at 2.50 Å
b) P6_3/mmc, 269.3 Å³ per formula unit, energy above the lowest 0.6 kcal/mol; a = 8.637 Å, c = 8.335 Å
   Dy (0.667, 0.333, 0.750): 3 C at 2.51 Å, 20 Fe at 2.98–3.25 Å
   Dy (0.000, 0.000, 0.750): 3 C at 2.47 Å, 18 Fe at 3.09–3.38 Å, 2 Dy at 4.17 Å
   Fe (0.052, 0.671, 0.750): 1 C at 1.87 Å, 10 Fe at 2.39–2.72 Å, 2 Dy at 3.09–3.14 Å
   Fe (0.667, 0.333, 0.108): 13 Fe at 2.37–2.72 Å, 1 Dy at 2.98 Å
   Fe (0.337, 0.169, 0.520): 1 C at 1.92 Å, 9 Fe at 2.48–2.68 Å, 3 Dy at 3.12–3.38 Å
   Fe (0.000, 0.500, 0.500): 10 Fe at 2.46–2.65 Å, 2 Dy at 3.25 Å
   C (0.331, 0.165, 0.750): 4 Fe at 1.87–1.92 Å, 2 Dy at 2.47–2.51 Å

* * *

## Crystal structures (±0.05 eV per atom)

### Dy3GaC
Space group Pm-3m (No. 221), 5 atoms in the conventional cell
Cell: a = 5.284 Å
Dy ×3; neighbours 2 Ga at 2.64 Å, 8 Dy at 3.74 Å
Ga ×1; neighbours 6 Dy at 2.64 Å
C ×1
Volume 147.5 Å³ per formula unit, formation energy 5.98 eV per formula unit

### KDyH2C2SO9
Space group P2_1/c (No. 14), 64 atoms in the conventional cell
Cell: a = 6.516 Å, b = 8.463 Å, c = 14.545 Å, β = 112.67 °
K ×4; neighbours 9 O at 2.72–3.12 Å
Dy ×4; neighbours 8 O at 2.30–2.42 Å
H ×4; neighbours 1 O at 0.97 Å
H ×4; neighbours 1 O at 0.98 Å
C ×4; neighbours 2 O at 1.25 Å, 1 C at 1.53 Å
C ×4; neighbours 2 O at 1.25 Å, 1 C at 1.53 Å
S ×4; neighbours 4 O at 1.46–1.49 Å
O ×4; neighbours 1 S at 1.47 Å, 1 Dy at 2.32 Å
O ×4; neighbours 1 C at 1.26 Å, 1 Dy at 2.41 Å, 1 K at 2.74 Å
O ×4; neighbours 1 S at 1.47 Å, 1 Dy at 2.32 Å
O ×4; neighbours 1 C at 1.25 Å, 1 Dy at 2.38 Å, 2 K at 3.00–3.12 Å
O ×4; neighbours 1 C at 1.26 Å, 1 Dy at 2.41 Å, 1 K at 2.90 Å
O ×4; neighbours 2 H at 0.97 Å, 1 Dy at 2.36 Å, 1 K at 2.87 Å
O ×4; neighbours 1 S at 1.46 Å, 1 K at 2.72 Å
O ×4; neighbours 1 C at 1.25 Å, 1 Dy at 2.42 Å, 2 K at 2.89–3.00 Å
O ×4; neighbours 1 S at 1.49 Å, 1 Dy at 2.30 Å, 1 K at 2.95 Å
Volume 185.0 Å³ per formula unit, formation energy -31.51 eV per formula unit

* * *

## DyCO4 polymorphs (±7 meV/atom)

a) P2_12_12_1, 72.6 Å³ per formula unit, energy above the lowest 67 meV/atom
   Dy: 10 O at 2.23–3.19 Å
   C: 3 O at 1.27–1.29 Å
   O: 2 to 3 Dy at 2.23–3.19 Å, 0 to 1 C at 1.27–1.29 Å

b) P-6, 65.7 Å³ per formula unit, energy above the lowest 0 meV/atom
   Dy: 10 O at 2.33–3.08 Å
   C: 3 O at 1.27–1.29 Å
   O: 0 to 1 C at 1.27–1.29 Å, 2 to 3 Dy at 2.33–3.08 Å

* * *

## Crystal structures (±0.05 eV per atom)

SrCaDySbO6
Space group F-43m (No. 216), 40 atoms in the conventional cell
Cell: a = 8.250 Å
Sr ×4 at 0.7500 0.7500 0.7500
Ca ×4 at 0.7500 0.7500 0.2500
Dy ×4 at 0.0000 0.0000 0.5000
Sb ×4 at 0.0000 0.5000 0.5000
O ×24 at 0.7635 0.5000 0.5000
Volume 140.4 Å³ per formula unit, formation energy -29.05 eV per formula unit

SrCaDyVO6
Space group F-43m (No. 216), 40 atoms in the conventional cell
Cell: a = 8.062 Å
Sr ×4 at 0.7500 0.2500 0.2500
Ca ×4 at 0.7500 0.7500 0.2500
Dy ×4 at 0.0000 0.0000 0.0000
V ×4 at 0.5000 0.0000 0.0000
O ×24 at 0.7691 0.0000 0.5000
Volume 131.0 Å³ per formula unit, formation energy -30.69 eV per formula unit

CaDyRh2
Space group Fm-3m (No. 225), 16 atoms in the conventional cell
Cell: a = 6.759 Å
Ca ×4 at 0.0000 0.5000 0.0000
Dy ×4 at 0.0000 0.0000 0.0000
Rh ×8 at 0.2500 0.7500 0.7500
Volume 77.2 Å³ per formula unit, formation energy -2.17 eV per formula unit

CaDy2S4
Space group I-42d (No. 122), 28 atoms in the conventional cell
Cell: a = 8.327 Å, c = 8.317 Å
Ca ×4 at 0.0000 0.5000 0.7500
Dy ×8 at 0.2500 0.8701 0.8750
S ×16 at 0.0721 0.3216 0.4397
Volume 144.2 Å³ per formula unit, formation energy -16.78 eV per formula unit

CaDy2Te4
Space group P2/m (No. 10), 7 atoms in the conventional cell
Cell: a = 7.484 Å, b = 4.374 Å, c = 7.609 Å, β = 108.17 °
Ca ×1 at 0.5000 0.0000 0.5000
Dy ×1 at 0.0000 0.0000 0.0000
Dy ×1 at 0.5000 0.5000 0.0000
Te ×2 at 0.7603 0.5000 0.7531
Te ×2 at 0.2528 0.0000 0.7605
Volume 236.7 Å³ per formula unit, formation energy -11.96 eV per formula unit

CaDyZn2
Space group Fm-3m (No. 225), 16 atoms in the conventional cell
Cell: a = 7.183 Å
Ca ×4 at 0.5000 0.0000 0.5000
Dy ×4 at 0.5000 0.0000 0.0000
Zn ×8 at 0.7500 0.2500 0.2500
Volume 92.6 Å³ per formula unit, formation energy -1.01 eV per formula unit

* * *

## Crystal structures (±3 kJ/mol per atom)

### CaDy2Ge4O12
Space group Cmme (No. 67), 76 atoms in the conventional cell
Cell: a = 14.128 Å, b = 14.163 Å, c = 5.055 Å
Ca ×4 at 0.5000 0.5000 0.5000
Dy ×4 at 0.2500 0.7500 0.5000
Dy ×4 at 0.7500 0.5000 0.5000
Ge ×16 at 0.3861 0.1357 0.9957
O ×8 at 0.5000 0.1303 0.1469
O ×8 at 0.6258 0.7500 0.1618
O ×16 at 0.6222 0.5551 0.2542
O ×16 at 0.1927 0.6344 0.2563
Volume 252.9 Å³ per formula unit, formation energy -5022 kJ/mol

---

### NaCaDyMnO6
Space group F-43m (No. 216), 40 atoms in the conventional cell
Cell: a = 7.872 Å
Na ×4 at 0.5000 0.0000 0.5000
Ca ×4 at 0.0000 0.0000 0.5000
Dy ×4 at 0.7500 0.2500 0.2500
Mn ×4 at 0.2500 0.7500 0.7500
O ×24 at 0.0149 0.7500 0.7500
Volume 122.0 Å³ per formula unit, formation energy -2169 kJ/mol

---

### Ca2DyMnO6
Space group Fm-3m (No. 225), 40 atoms in the conventional cell
Cell: a = 7.893 Å
Ca ×8 at 0.2500 0.2500 0.2500
Dy ×4 at 0.0000 0.5000 0.5000
Mn ×4 at 0.0000 0.5000 0.0000
O ×24 at 0.7637 0.5000 0.0000
Volume 122.9 Å³ per formula unit, formation energy -2639 kJ/mol

---

### CaDyMnSnO6
Space group P-1 (No. 2), 20 atoms in the conventional cell
Cell: a = 5.441 Å, b = 5.445 Å, c = 8.574 Å, α = 94.90 °, β = 91.69 °, γ = 92.34 °
Ca ×1 at 0.5000 0.0000 0.0000
Ca ×1 at 0.0000 0.5000 0.5000
Dy ×2 at 0.9444 0.9759 0.2754
Mn ×1 at 0.0000 0.5000 0.0000
Mn ×1 at 0.5000 0.0000 0.5000
Sn ×2 at 0.4535 0.5142 0.2183
O ×2 at 0.7897 0.2452 0.8866
O ×2 at 0.3539 0.2829 0.6095
O ×2 at 0.2856 0.3330 0.9266
O ×2 at 0.8138 0.1396 0.5374
O ×2 at 0.1269 0.3461 0.2542
O ×2 at 0.6131 0.1953 0.2342
Volume 126.4 Å³ per formula unit, formation energy -2601 kJ/mol

---

### CaDyMnSnO6
Space group F-43m (No. 216), 40 atoms in the conventional cell
Cell: a = 7.949 Å
Ca ×4 at 0.7500 0.2500 0.7500
Dy ×4 at 0.0000 0.0000 0.5000
Mn ×4 at 0.0000 0.0000 0.0000
Sn ×4 at 0.2500 0.7500 0.2500
O ×24 at 0.7651 0.0000 0.0000
Volume 125.6 Å³ per formula unit, formation energy -2189 kJ/mol

---

### CaDyMnSnO6
Space group F-43m (No. 216), 40 atoms in the conventional cell
Cell: a = 7.889 Å
Ca ×4 at 0.2500 0.2500 0.7500
Dy ×4 at 0.0000 0.0000 0.0000
Mn ×4 at 0.2500 0.2500 0.2500
Sn ×4 at 0.0000 0.0000 0.5000
O ×24 at 0.0188 0.2500 0.2500
Volume 122.8 Å³ per formula unit, formation energy -2013 kJ/mol

* * *

## Crystal structures (±1.2 kcal/mol per atom)

CaDyV4O12
Space group P1 (No. 1), 18 atoms in the conventional cell
Cell: a = 5.204 Å, b = 5.369 Å, c = 7.421 Å, α = 90.13 °, β = 90.43 °, γ = 92.94 °
Ca ×1 at 0.4785 0.5735 0.9996; neighbours 9 O at 2.30–2.89 Å
Dy ×1 at 0.9973 0.9447 0.5054; neighbours 11 O at 2.23–3.16 Å
V ×1 at 0.9712 0.5139 0.7720; neighbours 6 O at 1.69–2.21 Å
V ×1 at 0.9645 0.4810 0.2779; neighbours 6 O at 1.69–2.14 Å
V ×1 at 0.4557 0.0331 0.2282; neighbours 6 O at 1.68–2.44 Å
V ×1 at 0.4897 0.0441 0.7447; neighbours 6 O at 1.66–2.29 Å
O ×1 at 0.7271 0.7001 0.7150; neighbours 2 V at 1.71–2.29 Å, 1 Dy at 2.44 Å, 1 Ca at 2.56 Å
O ×1 at 0.3106 0.2830 0.7872; neighbours 2 V at 1.66–2.21 Å, 1 Ca at 2.35 Å, 1 Dy at 3.16 Å
O ×1 at 0.2973 0.2967 0.2064; neighbours 2 V at 1.68–2.11 Å, 1 Ca at 2.31 Å
O ×1 at 0.7298 0.6858 0.2854; neighbours 2 V at 1.69–2.44 Å, 1 Dy at 2.51 Å, 1 Ca at 2.54 Å
O ×1 at 0.2174 0.7663 0.7739; neighbours 2 V at 1.82–2.02 Å, 1 Ca at 2.42 Å, 1 Dy at 2.51 Å
O ×1 at 0.8221 0.2033 0.7004; neighbours 2 V at 1.88–1.92 Å, 1 Dy at 2.23 Å
O ×1 at 0.8062 0.1902 0.2948; neighbours 2 V at 1.73–2.03 Å, 1 Dy at 2.30 Å
O ×1 at 0.2146 0.7970 0.2172; neighbours 2 V at 1.74–2.14 Å, 1 Ca at 2.48 Å, 1 Dy at 2.57 Å
O ×1 at 0.9263 0.4768 0.9965; neighbours 2 V at 1.69–2.10 Å, 2 Ca at 2.41–2.89 Å
O ×1 at 0.0822 0.5114 0.4911; neighbours 2 V at 1.70–2.17 Å, 2 Dy at 2.39–3.05 Å
O ×1 at 0.5740 0.9969 0.0106; neighbours 2 V at 1.75–2.04 Å, 1 Ca at 2.30 Å
O ×1 at 0.4287 0.0088 0.4934; neighbours 2 V at 1.90–1.98 Å, 2 Dy at 2.26–3.00 Å
Volume 207.0 Å³ per formula unit, formation energy -1118 kcal/mol

---

Ba2YCr3O7
Space group Pmmm (No. 47), 13 atoms in the conventional cell
Cell: a = 3.862 Å, b = 3.946 Å, c = 11.370 Å
Ba ×2 at 0.0000 0.0000 0.3196; neighbours 10 O at 2.76–2.98 Å
Y ×1 at 0.0000 0.0000 0.0000; neighbours 8 O at 2.39–2.42 Å
Cr ×1 at 0.5000 0.5000 0.5000; neighbours 4 O at 1.97–2.02 Å
Cr ×2 at 0.5000 0.5000 0.1484; neighbours 5 O at 1.95–1.99 Å
O ×1 at 0.5000 0.0000 0.5000; neighbours 2 Cr at 1.97 Å, 4 Ba at 2.82 Å
O ×2 at 0.0000 0.5000 0.1233; neighbours 2 Cr at 1.95 Å, 2 Y at 2.42 Å, 2 Ba at 2.98 Å
O ×2 at 0.5000 0.0000 0.1243; neighbours 2 Cr at 1.99 Å, 2 Y at 2.39 Å, 2 Ba at 2.94 Å
O ×2 at 0.5000 0.5000 0.3226; neighbours 2 Cr at 1.98–2.02 Å, 4 Ba at 2.76 Å
Volume 173.3 Å³ per formula unit, formation energy -815 kcal/mol

---

CaMg7
Space group P-6m2 (No. 187), 8 atoms in the conventional cell
Cell: a = 6.633 Å, c = 5.233 Å
Ca ×1 at 0.0000 0.0000 0.5000; neighbours 12 Mg at 3.28–3.32 Å
Mg ×3 at 0.0064 0.5032 0.5000; neighbours 10 Mg at 3.21–3.38 Å, 2 Ca at 3.32 Å
Mg ×3 at 0.1717 0.3435 0.0000; neighbours 10 Mg at 3.21–3.42 Å, 2 Ca at 3.28 Å
Mg ×1 at 0.6667 0.3333 0.0000; neighbours 12 Mg at 3.26–3.32 Å
Volume 199.4 Å³ per formula unit, formation energy 3 kcal/mol
Same arrangement of atoms: Mg7Cd, Mg7Sb, LiMg7

* * *

## Ce2Dy2O7 polymorphs (±1.7 kcal/mol)

a) Pmma, 154.0 Å³ per formula unit, relative energy 0.0 kcal/mol; a = 7.668 Å, b = 3.727 Å, c = 10.781 Å
   Ce: 8 O at 2.27–2.58 Å
   Dy: 6 O at 2.18–2.33 Å
   O: 0 to 3 Dy at 2.18–2.33 Å, 1 to 4 Ce at 2.27–2.58 Å
b) P-4m2, 155.7 Å³ per formula unit, relative energy 7.5 kcal/mol; a = 3.804 Å, c = 10.759 Å
   Ce: 8 O at 2.28–2.42 Å
   Dy: 6 O at 2.16–2.43 Å
   O: 0 to 4 Dy at 2.16–2.43 Å, 0 to 4 Ce at 2.28–2.42 Å